## Relaxed crystal structures (computed, machine-learned potential, ±0.03 eV per atom)

### LiMnSiO4
Space group P-1 (No. 2), 28 atoms in the conventional cell
Cell: a = 5.813 Å, b = 6.173 Å, c = 9.332 Å, α = 77.52 °, β = 87.49 °, γ = 79.82 °
Li ×2 at 0.5710 0.8809 0.7399; neighbours 4 O at 1.87–2.35 Å
Li ×2 at 0.4173 0.6215 0.3288; neighbours 3 O at 1.87–1.91 Å
Mn ×2 at 0.0026 0.9373 0.2788; neighbours 5 O at 1.86–2.01 Å
Mn ×2 at 0.8091 0.6332 0.0769; neighbours 5 O at 1.90–2.02 Å
Si ×2 at 0.1335 0.7073 0.6149; neighbours 4 O at 1.60–1.67 Å
Si ×2 at 0.2892 0.8273 0.0009; neighbours 4 O at 1.60–1.66 Å
O ×2 at 0.5464 0.7418 0.9457; neighbours 1 Si at 1.60 Å, 1 Mn at 1.93 Å, 1 Li at 1.94 Å
O ×2 at 0.2657 0.9121 0.6461; neighbours 1 Si at 1.67 Å, 1 Mn at 1.86 Å, 1 Li at 1.97 Å
O ×2 at 0.8777 0.8018 0.6767; neighbours 1 Si at 1.63 Å, 1 Li at 1.87 Å, 1 Mn at 1.99 Å
O ×2 at 0.8152 0.9270 0.1066; neighbours 1 Si at 1.66 Å, 2 Mn at 1.90–2.00 Å
O ×2 at 0.1193 0.6541 0.9725; neighbours 1 Si at 1.65 Å, 2 Mn at 1.90–2.02 Å
O ×2 at 0.1540 0.6955 0.4446; neighbours 1 Si at 1.60 Å, 1 Li at 1.88 Å, 1 Mn at 2.01 Å
O ×2 at 0.2799 0.8429 0.1717; neighbours 1 Si at 1.61 Å, 2 Li at 1.87–2.35 Å, 1 Mn at 1.93 Å
O ×2 at 0.7391 0.5299 0.2832; neighbours 1 Si at 1.64 Å, 1 Li at 1.91 Å, 1 Mn at 1.94 Å
Volume 80.5 Å³ per formula unit, formation energy -17.73 eV per formula unit

---

### LiMnSiO4
Space group C2/c (No. 15), 28 atoms in the conventional cell
Cell: a = 5.473 Å, b = 8.027 Å, c = 6.198 Å, β = 95.92 °
Li ×4 at 0.0000 0.6715 0.2500; neighbours 4 O at 1.93–2.04 Å
Mn ×4 at 0.0000 0.0000 0.0000; neighbours 6 O at 1.88–2.31 Å
Si ×4 at 0.0000 0.3456 0.2500; neighbours 4 O at 1.61–1.65 Å
O ×8 at 0.9958 0.7670 0.9644; neighbours 1 Si at 1.61 Å, 1 Mn at 1.88 Å, 1 Li at 1.93 Å
O ×8 at 0.2630 0.9742 0.2334; neighbours 1 Si at 1.65 Å, 2 Mn at 1.94–2.31 Å, 1 Li at 2.04 Å
Volume 67.7 Å³ per formula unit, formation energy -18.35 eV per formula unit

---

### Li2Mn3Si4O12
Space group P2_1 (No. 4), 84 atoms in the conventional cell
Cell: a = 10.012 Å, b = 7.342 Å, c = 13.674 Å, β = 93.40 °
Li ×2 at 0.5479 0.9571 0.8946; neighbours 4 O at 1.86–2.28 Å
Li ×2 at 0.5110 0.8225 0.2116; neighbours 4 O at 1.98–2.21 Å
Li ×2 at 0.9424 0.7416 0.7229; neighbours 4 O at 1.99–2.18 Å
Li ×2 at 0.0285 0.5446 0.3937; neighbours 4 O at 1.89–2.13 Å
Mn ×2 at 0.7235 0.0275 0.7302; neighbours 5 O at 1.97–2.39 Å
Mn ×2 at 0.2422 0.9947 0.7663; neighbours 5 O at 2.04–2.59 Å
Mn ×2 at 0.4627 0.8614 0.4688; neighbours 5 O at 2.04–2.38 Å
Mn ×2 at 0.4569 0.6795 0.6811; neighbours 5 O at 2.03–2.19 Å
Mn ×2 at 0.9566 0.8341 0.1815; neighbours 5 O at 2.05–2.17 Å
Mn ×2 at 0.9684 0.6383 0.9708; neighbours 5 O at 2.06–2.37 Å
Si ×2 at 0.7558 0.8573 0.3657; neighbours 4 O at 1.59–1.64 Å
Si ×2 at 0.1787 0.8284 0.3719; neighbours 4 O at 1.60–1.65 Å
Si ×2 at 0.2508 0.7843 0.0801; neighbours 4 O at 1.59–1.67 Å
Si ×2 at 0.6774 0.7344 0.0719; neighbours 4 O at 1.60–1.65 Å
Si ×2 at 0.7497 0.7140 0.5679; neighbours 4 O at 1.60–1.65 Å
Si ×2 at 0.1771 0.7590 0.5869; neighbours 4 O at 1.61–1.65 Å
Si ×2 at 0.2739 0.6353 0.8818; neighbours 4 O at 1.60–1.64 Å
Si ×2 at 0.6973 0.6681 0.8534; neighbours 4 O at 1.60–1.66 Å
O ×2 at 0.3290 0.9453 0.1476; neighbours 2 Si at 1.66 Å, 1 Li at 2.17 Å
O ×2 at 0.6415 0.9449 0.1041; neighbours 2 Si at 1.64 Å, 1 Li at 2.21 Å
O ×2 at 0.0949 0.8751 0.6630; neighbours 1 Si at 1.61 Å, 2 Li at 1.89–2.03 Å, 1 Mn at 2.17 Å
O ×2 at 0.8072 0.8907 0.6237; neighbours 1 Si at 1.60 Å, 1 Mn at 2.00 Å, 2 Li at 2.02–2.16 Å
O ×2 at 0.5958 0.9045 0.3553; neighbours 1 Si at 1.64 Å, 2 Mn at 2.13 Å, 1 Li at 2.18 Å
O ×2 at 0.3300 0.7542 0.3658; neighbours 1 Si at 1.62 Å, 2 Mn at 2.04–2.17 Å
O ×2 at 0.3193 0.7363 0.7858; neighbours 1 Si at 1.60 Å, 2 Mn at 2.06–2.09 Å
O ×2 at 0.6103 0.7768 0.7698; neighbours 1 Si at 1.61 Å, 2 Mn at 2.03–2.24 Å, 1 Li at 2.28 Å
O ×2 at 0.8330 0.6698 0.0822; neighbours 1 Si at 1.63 Å, 3 Mn at 2.11–2.59 Å
O ×2 at 0.0917 0.8318 0.0631; neighbours 1 Si at 1.63 Å, 3 Mn at 2.17–2.37 Å
O ×2 at 0.3111 0.7776 0.9716; neighbours 2 Si at 1.63 Å
O ×2 at 0.6309 0.7329 0.9555; neighbours 2 Si at 1.63–1.65 Å, 1 Li at 2.00 Å
O ×2 at 0.1107 0.7685 0.4738; neighbours 2 Si at 1.65 Å, 1 Li at 2.12 Å
O ×2 at 0.7947 0.7174 0.4558; neighbours 2 Si at 1.62 Å
O ×2 at 0.3314 0.8261 0.5837; neighbours 1 Si at 1.62 Å, 2 Mn at 2.08–2.12 Å
O ×2 at 0.5886 0.6749 0.5584; neighbours 1 Si at 1.64 Å, 3 Mn at 2.19–2.38 Å
O ×2 at 0.8022 0.7590 0.2699; neighbours 1 Si at 1.59 Å, 2 Mn at 2.04–2.09 Å
O ×2 at 0.0914 0.7297 0.2859; neighbours 1 Si at 1.60 Å, 2 Mn at 2.05–2.39 Å, 1 Li at 2.13 Å
O ×2 at 0.8526 0.7138 0.8482; neighbours 1 Si at 1.60 Å, 1 Li at 1.99 Å, 1 Mn at 2.06 Å
O ×2 at 0.1174 0.5820 0.8777; neighbours 1 Si at 1.61 Å, 2 Mn at 2.06–2.11 Å
O ×2 at 0.2909 0.5968 0.1316; neighbours 1 Si at 1.59 Å, 1 Li at 1.96 Å, 1 Mn at 1.97 Å
O ×2 at 0.5905 0.6153 0.1433; neighbours 1 Si at 1.60 Å, 2 Li at 1.86–1.98 Å, 1 Mn at 2.21 Å
O ×2 at 0.8271 0.5499 0.6306; neighbours 2 Si at 1.63–1.65 Å, 1 Li at 2.18 Å
O ×2 at 0.1619 0.5448 0.6151; neighbours 2 Si at 1.62 Å
Volume 250.9 Å³ per formula unit, formation energy -57.74 eV per formula unit

---

### Li2Mn2Si2O7
Space group P2_1/c (No. 14), 52 atoms in the conventional cell
Cell: a = 5.445 Å, b = 13.225 Å, c = 10.002 Å, β = 122.87 °
Li ×4 at 0.7555 0.3674 0.6065; neighbours 3 O at 1.96–2.07 Å
Li ×4 at 0.4742 0.7455 0.6721; neighbours 4 O at 1.93–2.28 Å
Mn ×4 at 0.9527 0.0893 0.6102; neighbours 6 O at 2.02–2.42 Å
Mn ×4 at 0.3434 0.4910 0.7016; neighbours 4 O at 2.04–2.09 Å
Si ×4 at 0.7314 0.8837 0.5466; neighbours 4 O at 1.59–1.65 Å
Si ×4 at 0.8647 0.6741 0.5425; neighbours 4 O at 1.61–1.67 Å
O ×4 at 0.9403 0.7959 0.5400; neighbours 2 Si at 1.65 Å, 1 Mn at 2.42 Å
O ×4 at 0.5663 0.1663 0.4921; neighbours 1 Si at 1.59 Å, 1 Li at 1.93 Å, 1 Mn at 2.04 Å
O ×4 at 0.2992 0.0347 0.5840; neighbours 1 Si at 1.63 Å, 3 Mn at 2.05–2.33 Å
O ×4 at 0.1573 0.6193 0.5698; neighbours 1 Si at 1.63 Å, 1 Mn at 2.05 Å, 2 Li at 2.07–2.21 Å
O ×4 at 0.4214 0.3573 0.6296; neighbours 1 Si at 1.63 Å, 2 Li at 1.96–2.28 Å, 1 Mn at 2.04 Å
O ×4 at 0.7963 0.6596 0.6786; neighbours 1 Si at 1.61 Å, 1 Mn at 2.02 Å, 1 Li at 2.06 Å
O ×4 at 0.9174 0.9422 0.7168; neighbours 1 Si at 1.63 Å, 1 Li at 1.96 Å, 2 Mn at 2.09–2.28 Å
Volume 151.3 Å³ per formula unit, formation energy -34.71 eV per formula unit

---

### Li9Mn5Si2O16
Space group P-1 (No. 2), 32 atoms in the conventional cell
Cell: a = 4.967 Å, b = 5.218 Å, c = 10.737 Å, α = 87.62 °, β = 80.13 °, γ = 84.72 °
Li ×2 at 0.5896 0.7335 0.9423; neighbours 5 O at 1.96–2.21 Å
Li ×2 at 0.6709 0.2801 0.8178; neighbours 5 O at 1.98–2.10 Å
Li ×2 at 0.8182 0.7499 0.6912; neighbours 6 O at 1.98–2.19 Å
Li ×2 at 0.9353 0.2464 0.5643; neighbours 6 O at 2.04–2.17 Å
Li ×1 at 0.0000 0.0000 0.0000; neighbours 6 O at 1.98–2.25 Å
Mn ×2 at 0.2459 0.0013 0.7570; neighbours 6 O at 1.90–2.23 Å
Mn ×2 at 0.3717 0.5013 0.6278; neighbours 6 O at 1.92–2.23 Å
Mn ×1 at 0.5000 0.0000 0.5000; neighbours 6 O at 1.91–2.24 Å
Si ×2 at 0.1213 0.5025 0.8794; neighbours 6 O at 1.78–1.83 Å, 1 Si at 2.66 Å
O ×2 at 0.9565 0.8175 0.8481; neighbours 1 Si at 1.81 Å, 1 Mn at 1.91 Å, 3 Li at 1.98–2.00 Å
O ×2 at 0.3027 0.1858 0.8978; neighbours 1 Si at 1.83 Å, 1 Mn at 1.90 Å, 3 Li at 1.96–2.00 Å
O ×2 at 0.5802 0.1117 0.6572; neighbours 3 Mn at 1.92–2.23 Å, 3 Li at 2.04–2.19 Å
O ×2 at 0.4361 0.6096 0.7896; neighbours 1 Si at 1.81 Å, 2 Mn at 1.94–2.21 Å, 3 Li at 2.03–2.18 Å
O ×2 at 0.0429 0.3940 0.7324; neighbours 1 Si at 1.81 Å, 2 Mn at 1.93–2.23 Å, 3 Li at 2.05–2.16 Å
O ×2 at 0.7057 0.6082 0.5300; neighbours 3 Mn at 1.92–2.24 Å, 3 Li at 2.09–2.17 Å
O ×2 at 0.1703 0.8900 0.5972; neighbours 3 Mn at 1.91–2.22 Å, 3 Li at 2.05–2.15 Å
O ×2 at 0.8115 0.4028 0.9719; neighbours 2 Si at 1.78 Å, 4 Li at 2.00–2.25 Å
Volume 273.0 Å³ per formula unit, formation energy -76.42 eV per formula unit

---

### Li7Mn11Si6O32
Space group P1 (No. 1), 56 atoms in the conventional cell
Cell: a = 8.086 Å, b = 8.104 Å, c = 8.142 Å, α = 88.88 °, β = 89.45 °, γ = 89.99 °
Li ×1 at 0.6242 0.8693 0.8800; neighbours 6 O at 1.99–2.17 Å
Li ×1 at 0.2520 0.7474 0.7562; neighbours 4 O at 1.93–1.99 Å
Li ×1 at 0.7562 0.7516 0.2475; neighbours 4 O at 1.93–2.02 Å
Li ×1 at 0.1240 0.6239 0.1259; neighbours 6 O at 2.09–2.17 Å
Li ×1 at 0.3725 0.3801 0.6231; neighbours 6 O at 2.04–2.15 Å
Li ×1 at 0.2431 0.2576 0.2545; neighbours 4 O at 1.98–1.99 Å
Li ×1 at 0.8789 0.1248 0.3669; neighbours 6 O at 2.08–2.19 Å
Mn ×1 at 0.5098 0.0007 0.5041; neighbours 4 O at 1.97–2.01 Å
Mn ×1 at 0.6275 0.6279 0.6202; neighbours 6 O at 1.84–2.00 Å
Mn ×1 at 0.0054 0.4943 0.4840; neighbours 4 O at 1.99–2.05 Å
Mn ×1 at 0.4889 0.5179 0.9949; neighbours 4 O at 2.00 Å
Mn ×1 at 0.1187 0.3732 0.8764; neighbours 6 O at 1.84–1.97 Å
Mn ×1 at 0.6158 0.3893 0.3647; neighbours 6 O at 1.90–2.13 Å
Mn ×1 at 0.7478 0.2399 0.7443; neighbours 4 O at 1.95–2.03 Å
Mn ×1 at 0.1279 0.1134 0.6259; neighbours 6 O at 1.84–1.96 Å
Mn ×1 at 0.3665 0.1161 0.8862; neighbours 6 O at 1.85–1.94 Å
Mn ×1 at 0.6199 0.1267 0.1248; neighbours 6 O at 1.85–1.95 Å
Mn ×1 at 0.9922 0.9824 0.0129; neighbours 4 O at 1.99–2.01 Å
Si ×1 at 0.8873 0.8644 0.6194; neighbours 6 O at 1.73–1.84 Å
Si ×1 at 0.1289 0.8734 0.3832; neighbours 6 O at 1.73–1.89 Å
Si ×1 at 0.3754 0.8794 0.1361; neighbours 6 O at 1.74–1.86 Å
Si ×1 at 0.8786 0.6246 0.8722; neighbours 6 O at 1.73–1.88 Å
Si ×1 at 0.3783 0.6323 0.3804; neighbours 6 O at 1.72–1.88 Å
Si ×1 at 0.8689 0.3829 0.1155; neighbours 6 O at 1.72–1.88 Å
O ×1 at 0.5948 0.8994 0.1397; neighbours 1 Si at 1.78 Å, 1 Mn at 1.85 Å, 2 Li at 1.97–2.14 Å
O ×1 at 0.1142 0.8756 0.6101; neighbours 2 Si at 1.84 Å, 1 Li at 1.93 Å, 1 Mn at 1.94 Å
O ×1 at 0.3616 0.8852 0.9233; neighbours 1 Si at 1.74 Å, 1 Mn at 1.89 Å, 2 Li at 1.99–2.15 Å
O ×1 at 0.9156 0.8583 0.4019; neighbours 2 Si at 1.73–1.78 Å, 2 Li at 2.02–2.19 Å
O ×1 at 0.1519 0.8805 0.1698; neighbours 2 Si at 1.75–1.83 Å, 1 Mn at 1.99 Å, 1 Li at 2.13 Å
O ×1 at 0.6735 0.8600 0.6197; neighbours 1 Si at 1.73 Å, 2 Mn at 1.92–1.98 Å, 1 Li at 2.16 Å
O ×1 at 0.3616 0.8639 0.3646; neighbours 3 Si at 1.86–1.89 Å, 1 Mn at 2.01 Å
O ×1 at 0.8890 0.8379 0.8439; neighbours 2 Si at 1.74–1.84 Å, 1 Mn at 2.01 Å, 1 Li at 2.17 Å
O ×1 at 0.3795 0.6654 0.1593; neighbours 2 Si at 1.74–1.81 Å, 1 Mn at 2.01 Å, 1 Li at 2.11 Å
O ×1 at 0.8729 0.6381 0.6416; neighbours 2 Si at 1.84–1.88 Å, 2 Mn at 2.00–2.05 Å
O ×1 at 0.1641 0.6568 0.3866; neighbours 2 Si at 1.74–1.78 Å, 1 Mn at 1.99 Å, 1 Li at 2.17 Å
O ×1 at 0.6583 0.6280 0.8488; neighbours 1 Si at 1.79 Å, 2 Mn at 1.88–2.00 Å, 1 Li at 2.00 Å
O ×1 at 0.4007 0.6425 0.5990; neighbours 1 Si at 1.79 Å, 1 Mn at 1.85 Å, 2 Li at 1.95–2.14 Å
O ×1 at 0.8661 0.6033 0.0838; neighbours 2 Si at 1.73–1.80 Å, 2 Li at 2.01–2.12 Å
O ×1 at 0.6025 0.6283 0.3842; neighbours 1 Si at 1.81 Å, 1 Li at 1.93 Å, 2 Mn at 1.93–1.95 Å
O ×1 at 0.0968 0.5993 0.8660; neighbours 1 Si at 1.78 Å, 1 Mn at 1.84 Å, 2 Li at 1.94–2.14 Å
O ×1 at 0.3805 0.4212 0.3695; neighbours 1 Si at 1.72 Å, 1 Mn at 1.92 Å, 2 Li at 1.98–2.09 Å
O ×1 at 0.8811 0.3949 0.8844; neighbours 2 Si at 1.86–1.88 Å, 2 Mn at 1.93–2.03 Å
O ×1 at 0.6233 0.4011 0.6143; neighbours 3 Mn at 1.84–2.04 Å, 1 Li at 2.04 Å
O ×1 at 0.0837 0.3708 0.1046; neighbours 1 Si at 1.74 Å, 1 Mn at 1.88 Å, 2 Li at 1.99–2.09 Å
O ×1 at 0.8563 0.3859 0.3263; neighbours 1 Si at 1.72 Å, 2 Mn at 1.97–1.99 Å, 1 Li at 2.14 Å
O ×1 at 0.3465 0.3541 0.8801; neighbours 3 Mn at 1.85–2.01 Å, 1 Li at 2.11 Å
O ×1 at 0.6481 0.3648 0.1069; neighbours 1 Si at 1.79 Å, 3 Mn at 1.95–2.13 Å
O ×1 at 0.1192 0.3420 0.6410; neighbours 3 Mn at 1.86–1.99 Å, 1 Li at 2.07 Å
O ×1 at 0.6234 0.1556 0.3518; neighbours 3 Mn at 1.87–1.97 Å, 1 Li at 2.09 Å
O ×1 at 0.1304 0.1314 0.8659; neighbours 4 Mn at 1.92–2.01 Å
O ×1 at 0.8499 0.1555 0.1142; neighbours 1 Si at 1.85 Å, 2 Mn at 1.88–2.00 Å, 1 Li at 2.08 Å
O ×1 at 0.3586 0.1172 0.6572; neighbours 3 Mn at 1.87–1.99 Å, 1 Li at 2.15 Å
O ×1 at 0.5957 0.1133 0.8925; neighbours 3 Mn at 1.85–1.99 Å, 1 Li at 1.99 Å
O ×1 at 0.1367 0.0909 0.4013; neighbours 1 Si at 1.77 Å, 1 Mn at 1.84 Å, 2 Li at 1.98–2.12 Å
O ×1 at 0.3796 0.1047 0.1227; neighbours 1 Si at 1.83 Å, 2 Mn at 1.93–1.95 Å, 1 Li at 1.98 Å
O ×1 at 0.8948 0.0803 0.6256; neighbours 1 Si at 1.75 Å, 2 Mn at 1.90–2.01 Å, 1 Li at 2.13 Å
Volume 533.4 Å³ per formula unit, formation energy -136.17 eV per formula unit

---

### Li15Mn15SiO32
Space group P1 (No. 1), 63 atoms in the conventional cell
Cell: a = 8.111 Å, b = 8.281 Å, c = 8.343 Å, α = 90.09 °, β = 90.27 °, γ = 90.67 °
Li: neighbours 5 to 6 O at 1.93–2.39 Å
Mn: neighbours 6 O at 1.85–2.52 Å, 0 to 1 Mn at 2.82 Å
Si: neighbours 6 O at 1.73–1.88 Å
O: neighbours 2 to 3 Mn at 1.85–2.52 Å, 1 to 3 Li at 1.93–2.39 Å, 0 to 1 Si at 1.73–1.88 Å
Volume 560.3 Å³ per formula unit, formation energy -139.20 eV per formula unit

---

### Li2Mn2Si5O13
Space group P-1 (No. 2), 44 atoms in the conventional cell
Cell: a = 7.476 Å, b = 7.614 Å, c = 9.855 Å, α = 83.78 °, β = 68.30 °, γ = 72.58 °
Li ×2 at 0.2145 0.0644 0.8357; neighbours 4 O at 1.83–2.23 Å
Li ×2 at 0.1666 0.3978 0.7433; neighbours 4 O at 1.91–2.05 Å
Mn ×2 at 0.0388 0.1629 0.5998; neighbours 6 O at 2.11–2.50 Å
Mn ×2 at 0.4144 0.8306 0.4047; neighbours 5 O at 2.06–2.38 Å
Si ×2 at 0.1704 0.2175 0.2539; neighbours 4 O at 1.60–1.64 Å
Si ×2 at 0.2076 0.6890 0.0431; neighbours 4 O at 1.58–1.66 Å
Si ×2 at 0.3186 0.4464 0.4065; neighbours 4 O at 1.61–1.65 Å
Si ×2 at 0.2435 0.7529 0.7335; neighbours 4 O at 1.60–1.64 Å
Si ×2 at 0.6157 0.7150 0.0509; neighbours 4 O at 1.59–1.64 Å
O ×2 at 0.0113 0.7628 0.1807; neighbours 1 Si at 1.58 Å, 2 Li at 1.85–1.97 Å, 1 Mn at 2.16 Å
O ×2 at 0.1680 0.0524 0.3696; neighbours 1 Si at 1.60 Å, 3 Mn at 2.20–2.50 Å
O ×2 at 0.3124 0.1509 0.0873; neighbours 2 Si at 1.63 Å
O ×2 at 0.2404 0.3811 0.2916; neighbours 2 Si at 1.61–1.63 Å
O ×2 at 0.0549 0.6786 0.7496; neighbours 2 Si at 1.62–1.64 Å, 1 Li at 2.05 Å
O ×2 at 0.4008 0.6919 0.0749; neighbours 2 Si at 1.59 Å
O ×2 at 0.2212 0.6642 0.4322; neighbours 1 Si at 1.61 Å, 2 Mn at 2.11 Å
O ×2 at 0.2857 0.3126 0.5461; neighbours 1 Si at 1.61 Å, 1 Li at 1.91 Å, 2 Mn at 2.32–2.38 Å
O ×2 at 0.5617 0.4213 0.3229; neighbours 2 Si at 1.61–1.65 Å
O ×2 at 0.3810 0.2103 0.8057; neighbours 1 Si at 1.59 Å, 2 Li at 1.83–2.04 Å, 1 Mn at 2.06 Å
O ×2 at 0.2237 0.4881 0.9910; neighbours 2 Si at 1.62 Å
O ×2 at 0.2678 0.9270 0.6298; neighbours 1 Si at 1.60 Å, 2 Mn at 2.16–2.18 Å, 1 Li at 2.23 Å
O ×2 at 0.2071 0.8197 0.8972; neighbours 2 Si at 1.64 Å, 1 Li at 1.91 Å
Volume 248.7 Å³ per formula unit, formation energy -64.01 eV per formula unit